# Crystal structures (calculated, from a machine-learned potential, ±0.05 eV/atom)

NaHg3
Space group Pm-3m (No. 221), 4 atoms in the conventional cell
Cell: a = 4.501 Å
Na ×1 at 0.5000 0.5000 0.5000; neighbours 12 Hg at 3.18 Å
Hg ×3 at 0.5000 0.0000 0.0000; neighbours 4 Na at 3.18 Å, 8 Hg at 3.18 Å
Volume 91.2 Å³ per formula unit, formation energy -0.191 eV/atom
Same arrangement of atoms: OsIr3, Ti3Cd, Mg3Al, YbTl3

MgInBr3
Space group Pnma (No. 62), 20 atoms in the conventional cell
Cell: a = 9.418 Å, b = 3.916 Å, c = 15.141 Å
Mg ×4 at 0.6611 0.2500 0.0555; neighbours 6 Br at 2.59–2.71 Å
In ×4 at 0.9627 0.2500 0.8238; neighbours 8 Br at 3.22–3.52 Å
Br ×4 at 0.9762 0.7500 0.3986; neighbours 3 Mg at 2.70 Å, 1 In at 3.42 Å
Br ×4 at 0.3262 0.7500 0.5023; neighbours 2 Mg at 2.65 Å, 3 In at 3.35–3.52 Å
Br ×4 at 0.7278 0.7500 0.7116; neighbours 1 Mg at 2.59 Å, 4 In at 3.22–3.41 Å
Volume 139.6 Å³ per formula unit, formation energy -1.359 eV/atom

Ni2GeP
Space group Pbca (No. 61), 32 atoms in the conventional cell
Cell: a = 4.982 Å, b = 13.819 Å, c = 5.958 Å
Ni ×8 at 0.9934 0.3326 0.2838; neighbours 2 P at 2.20–2.31 Å, 4 Ge at 2.34–2.67 Å, 4 Ni at 2.52–3.05 Å
Ni ×8 at 0.4953 0.9472 0.6992; neighbours 4 P at 2.23–2.36 Å, 2 Ge at 2.44–2.55 Å, 5 Ni at 2.56–3.05 Å
Ge ×8 at 0.7205 0.8081 0.9076; neighbours 6 Ni at 2.34–2.67 Å
P ×8 at 0.1874 0.0602 0.5635; neighbours 6 Ni at 2.20–2.36 Å
Volume 51.3 Å³ per formula unit, formation energy -0.406 eV/atom

Nd2HgPb
Space group Fm-3m (No. 225), 16 atoms in the conventional cell
Cell: a = 7.618 Å
Nd ×8 at 0.7500 0.7500 0.7500; neighbours 4 Pb at 3.30 Å, 4 Hg at 3.30 Å, 6 Nd at 3.81 Å
Hg ×4 at 0.0000 0.5000 0.5000; neighbours 8 Nd at 3.30 Å
Pb ×4 at 0.5000 0.0000 0.0000; neighbours 8 Nd at 3.30 Å
Volume 110.5 Å³ per formula unit, formation energy -0.693 eV/atom
Same arrangement of atoms: Sm2IrCd, Yb2CdHg, Dy2TlIn, NaCa2Tl

Li2NiW2O8
Space group P-1 (No. 2), 13 atoms in the conventional cell
Cell: a = 4.876 Å, b = 5.571 Å, c = 5.806 Å, α = 109.18 °, β = 91.32 °, γ = 115.39 °
Li ×2 at 0.9730 0.9325 0.2579; neighbours 6 O at 1.95–2.31 Å
Ni ×1 at 0.5000 0.0000 0.0000; neighbours 6 O at 2.02–2.12 Å
W ×2 at 0.2625 0.5336 0.3320; neighbours 6 O at 1.76–2.27 Å
O ×2 at 0.4873 0.2475 0.8112; neighbours 1 W at 1.76 Å, 1 Li at 1.99 Å, 1 Ni at 2.04 Å
O ×2 at 0.9653 0.2415 0.0751; neighbours 1 W at 1.80 Å, 2 Li at 1.95–2.31 Å, 1 Ni at 2.02 Å
O ×2 at 0.4518 0.2775 0.3296; neighbours 2 W at 2.00–2.04 Å, 1 Ni at 2.12 Å, 1 Li at 2.21 Å
O ×2 at 0.9569 0.2732 0.5401; neighbours 2 W at 1.83–2.27 Å, 2 Li at 2.00–2.09 Å
Volume 132.0 Å³ per formula unit, formation energy -2.204 eV/atom

NaEuCl4
Space group P-1 (No. 2), 12 atoms in the conventional cell
Cell: a = 6.597 Å, b = 6.716 Å, c = 6.942 Å, α = 89.75 °, β = 88.26 °, γ = 79.74 °
Na ×2 at 0.2268 0.1898 0.5402; neighbours 7 Cl at 2.72–3.06 Å
Eu ×2 at 0.7878 0.2992 0.0558; neighbours 7 Cl at 2.61–2.81 Å
Cl ×2 at 0.6013 0.2110 0.3737; neighbours 1 Eu at 2.61 Å, 2 Na at 2.72–2.80 Å
Cl ×2 at 0.0853 0.9973 0.2170; neighbours 2 Eu at 2.76–2.81 Å, 2 Na at 2.86–3.06 Å
Cl ×2 at 0.0545 0.4985 0.2487; neighbours 2 Eu at 2.77 Å, 2 Na at 2.91–2.99 Å
Cl ×2 at 0.5748 0.6933 0.1193; neighbours 2 Eu at 2.71–2.80 Å, 1 Na at 2.91 Å
Volume 151.3 Å³ per formula unit, formation energy -2.306 eV/atom

V4N3
Space group R-3m (No. 166), 21 atoms in the conventional cell
Cell: a = 2.896 Å, c = 27.715 Å
V ×6 at 0.6667 0.3333 0.9556; neighbours 6 N at 2.05–2.08 Å, 3 V at 2.78 Å
V ×6 at 0.3333 0.6667 0.7913; neighbours 3 N at 1.97 Å, 6 V at 2.78–2.87 Å
N ×6 at 0.3333 0.6667 0.9128; neighbours 6 V at 1.97–2.05 Å
N ×3 at 0.3333 0.6667 0.6667; neighbours 6 V at 2.08 Å
Volume 67.1 Å³ per formula unit, formation energy -0.977 eV/atom

AgLa2Ti3O9
Space group P-3m1 (No. 164), 15 atoms in the conventional cell
Cell: a = 5.494 Å, c = 6.727 Å
La ×2 at 0.6667 0.3333 0.3253; neighbours 12 O at 2.70–2.75 Å
Ti ×1 at 0.0000 0.0000 0.5000; neighbours 6 O at 1.94 Å
Ti ×2 at 0.6667 0.3333 0.8370; neighbours 6 O at 1.93–1.96 Å
Ag ×1 at 0.0000 0.0000 0.0000; neighbours 6 O at 2.75 Å
O ×6 at 0.8286 0.1714 0.6567; neighbours 2 Ti at 1.94–1.96 Å, 3 La at 2.71–2.75 Å
O ×3 at 0.5000 0.5000 0.0000; neighbours 2 Ti at 1.93 Å, 2 La at 2.70 Å, 2 Ag at 2.75 Å
Volume 175.8 Å³ per formula unit, formation energy -3.181 eV/atom

* * *

# NaMgHg2 polymorphs (±3 kJ/mol)

1) Fm-3m, 85.4 Å³ per formula unit, energy above the lowest 0.5 kJ/mol
   Na: 8 Hg at 3.03 Å, 6 Mg at 3.50 Å
   Mg: 8 Hg at 3.03 Å, 6 Na at 3.50 Å
   Hg: 4 Mg at 3.03 Å, 4 Na at 3.03 Å

2) P4/mmm, 85.3 Å³ per formula unit, energy above the lowest 0.0 kJ/mol
   Na: 8 Hg at 3.03 Å, 2 Na at 3.40 Å, 4 Mg at 3.54 Å
   Mg: 8 Hg at 3.03 Å, 2 Mg at 3.40 Å, 4 Na at 3.54 Å
   Hg: 4 Mg at 3.03 Å, 4 Na at 3.03 Å

* * *

# Crystal structure (±0.7 kcal/mol per atom)

Na2Hg3S4O2
Space group P-1 (No. 2), 22 atoms in the conventional cell
Cell: a = 7.650 Å, b = 8.385 Å, c = 8.820 Å, α = 62.96 °, β = 77.56 °, γ = 70.42 °
Na ×2 at 0.4535 0.2416 0.7942; neighbours 1 O at 2.46 Å
Na ×2 at 0.0232 0.7866 0.2250; neighbours 2 O at 2.32–2.87 Å
Hg ×2 at 0.7449 0.7361 0.6782; neighbours 2 S at 2.41 Å
Hg ×2 at 0.2017 0.5662 0.9672; neighbours 1 Hg at 3.00 Å
Hg ×2 at 0.2454 0.8814 0.6286; neighbours 1 Hg at 3.00 Å
S ×2 at 0.2737 0.9523 0.9592; neighbours 1 O at 1.77 Å
S ×2 at 0.7846 0.9624 0.7570; neighbours 1 O at 1.72 Å, 1 Hg at 2.42 Å
S ×2 at 0.1179 0.5248 0.6567; neighbours 1 O at 1.73 Å
S ×2 at 0.6053 0.5843 0.5802; neighbours 1 O at 1.69 Å, 1 Hg at 2.41 Å
O ×2 at 0.2160 0.1356 0.0239; neighbours 2 S at 1.72–1.77 Å, 2 Na at 2.46–2.87 Å
O ×2 at 0.2127 0.5851 0.4480; neighbours 2 S at 1.69–1.73 Å, 1 Na at 2.32 Å
Volume 236.7 Å³ per formula unit, formation energy −96 kcal/mol

* * *

# ENdHg2 (Fm-3m), E = Ce, Pr, Pm, Sm, Gd and Yb (±5 kJ/mol per atom)

compound  a (Å)  formation energy (kJ/mol)
CeNdHg2   7.572  -232
PrNdHg2   7.538  -244
PmNdHg2   7.494  -246
SmNdHg2   7.489  -249
GdNdHg2   7.453  -244
YbNdHg2   7.474  -254